# Crystal structures (computed, ±1.2 kcal/mol per atom)

### K2HPO4
Space group Pna2_1 (No. 33), 96 atoms in the conventional cell
Cell: a = 22.335 Å, b = 10.439 Å, c = 5.823 Å
K ×4 at 0.0499 0.1000 0.7558; neighbours 9 O at 2.77–3.25 Å
K ×4 at 0.3991 0.1460 0.7397; neighbours 9 O at 2.70–3.54 Å
K ×4 at 0.1739 0.8738 0.7471; neighbours 8 O at 2.61–3.04 Å
K ×4 at 0.3365 0.7837 0.7820; neighbours 9 O at 2.65–3.45 Å
K ×4 at 0.2151 0.5145 0.7943; neighbours 10 O at 2.71–3.50 Å
K ×4 at 0.0127 0.7483 0.7426; neighbours 6 O at 2.58–2.76 Å
P ×4 at 0.4048 0.4602 0.7522; neighbours 4 O at 1.51–1.62 Å
P ×4 at 0.0732 0.4303 0.7493; neighbours 4 O at 1.51–1.62 Å
P ×4 at 0.2557 0.1536 0.7906; neighbours 4 O at 1.51–1.62 Å
H ×4 at 0.3163 0.3680 0.7052; neighbours 1 O at 1.00 Å
H ×4 at 0.0280 0.4860 0.4356; neighbours 1 O at 1.00 Å
H ×4 at 0.1627 0.2103 0.7470; neighbours 1 O at 0.99 Å
O ×4 at 0.3323 0.4541 0.7481; neighbours 1 H at 1.00 Å, 1 P at 1.62 Å, 5 K at 2.71–3.54 Å
O ×4 at 0.4199 0.6014 0.7568; neighbours 1 P at 1.51 Å, 4 K at 2.60–2.99 Å
O ×4 at 0.4267 0.3921 0.5367; neighbours 1 P at 1.52 Å, 5 K at 2.65–3.04 Å
O ×4 at 0.4251 0.3901 0.9676; neighbours 1 P at 1.52 Å, 5 K at 2.58–3.05 Å
O ×4 at 0.0146 0.3953 0.8685; neighbours 1 P at 1.53 Å, 3 K at 2.71–3.25 Å
O ×4 at 0.0939 0.5653 0.8003; neighbours 1 P at 1.51 Å, 4 K at 2.65–3.38 Å
O ×4 at 0.1217 0.3311 0.7889; neighbours 1 P at 1.52 Å, 4 K at 2.83–3.13 Å
O ×4 at 0.0599 0.4221 0.4757; neighbours 1 H at 1.00 Å, 1 P at 1.62 Å, 3 K at 2.76–2.95 Å
O ×4 at 0.1868 0.1328 0.7132; neighbours 1 H at 0.99 Å, 1 P at 1.62 Å, 4 K at 2.73–3.50 Å
O ×4 at 0.2824 0.0200 0.7884; neighbours 1 P at 1.52 Å, 5 K at 2.75–2.95 Å
O ×4 at 0.2845 0.2389 0.6071; neighbours 1 P at 1.53 Å, 5 K at 2.69–3.45 Å
O ×4 at 0.2558 0.2175 0.0234; neighbours 1 P at 1.51 Å, 4 K at 2.61–3.50 Å
Volume 113.1 Å³ per formula unit, formation energy -427 kcal/mol

### CeCr2Al20
Space group Fd-3m (No. 227), 184 atoms in the conventional cell, origin choice 2
Cell: a = 14.393 Å
Ce ×8 at 0.8750 0.3750 0.3750; neighbours 16 Al at 3.12–3.20 Å
Al ×96 at 0.6735 0.8084 0.8084; neighbours 8 Al at 2.69–2.88 Å, 1 Cr at 2.77 Å, 1 Ce at 3.20 Å
Al ×48 at 0.8750 0.3750 0.7379; neighbours 2 Cr at 2.55 Å, 10 Al at 2.69–2.81 Å
Al ×16 at 0.0000 0.7500 0.7500; neighbours 2 Ce at 3.12 Å
Cr ×16 at 0.0000 0.2500 0.7500; neighbours 12 Al at 2.55–2.77 Å
Volume 372.7 Å³ per formula unit, formation energy -94 kcal/mol
Same arrangement of atoms: ThV2Al20, EuV2Al20, LaV2Al20, SmV2Al20

### SmPtGe
Space group Pmmn (No. 59), 24 atoms in the conventional cell, origin choice 2
Cell: a = 4.385 Å, b = 14.231 Å, c = 7.528 Å
Sm ×4 at 0.2500 0.4981 0.7075; neighbours 6 Pt at 2.95–3.17 Å, 6 Ge at 3.04–3.21 Å, 8 Sm at 3.59–4.92 Å
Sm ×2 at 0.2500 0.7500 0.7914; neighbours 6 Pt at 3.07–3.11 Å, 6 Ge at 3.17–3.20 Å, 8 Sm at 3.64–4.93 Å
Sm ×2 at 0.2500 0.2500 0.7946; neighbours 6 Ge at 3.01–3.08 Å, 6 Pt at 3.21–3.23 Å, 8 Sm at 3.59–4.93 Å
Ge ×4 at 0.2500 0.4007 0.0882; neighbours 4 Pt at 2.54–2.82 Å, 6 Sm at 3.04–3.20 Å
Ge ×4 at 0.2500 0.8453 0.4107; neighbours 3 Pt at 2.55–2.59 Å, 1 Ge at 2.71 Å, 6 Sm at 3.01–3.21 Å
Pt ×4 at 0.2500 0.3584 0.4184; neighbours 3 Ge at 2.55 Å, 6 Sm at 2.95–3.23 Å, 1 Pt at 3.09 Å
Pt ×4 at 0.2500 0.9014 0.0828; neighbours 4 Ge at 2.54–2.82 Å, 6 Sm at 3.03–3.21 Å
Volume 58.7 Å³ per formula unit, formation energy -82 kcal/mol

### Ba2SiS4
Space group Pnma (No. 62), 28 atoms in the conventional cell
Cell: a = 8.882 Å, b = 6.728 Å, c = 11.975 Å
Ba ×4 at 0.4791 0.7500 0.8291; neighbours 9 S at 3.08–3.48 Å
Ba ×4 at 0.1325 0.7500 0.0885; neighbours 11 S at 3.24–3.99 Å
Si ×4 at 0.2325 0.7500 0.4242; neighbours 4 S at 2.10–2.12 Å
S ×8 at 0.8260 0.4937 0.1473; neighbours 1 Si at 2.10 Å, 5 Ba at 3.18–3.99 Å
S ×4 at 0.0031 0.2500 0.5981; neighbours 1 Si at 2.11 Å, 5 Ba at 3.23–3.94 Å
S ×4 at 0.6911 0.2500 0.4085; neighbours 1 Si at 2.12 Å, 5 Ba at 3.08–3.59 Å
Volume 178.9 Å³ per formula unit, formation energy -310 kcal/mol

### Rb2CaAs2
Space group C2/m (No. 12), 10 atoms in the conventional cell
Cell: a = 5.028 Å, b = 5.027 Å, c = 13.282 Å, β = 93.19 °
Rb ×4 at 0.9533 0.5000 0.6820; neighbours 4 As at 3.39 Å, 9 Rb at 3.55–5.03 Å, 1 Ca at 4.22 Å
Ca ×2 at 0.0000 0.5000 0.0000; neighbours 8 As at 3.18 Å, 4 Ca at 3.55 Å, 2 Rb at 4.22 Å
As ×4 at 0.5213 0.5000 0.1469; neighbours 4 Ca at 3.18 Å, 4 Rb at 3.39 Å
Volume 167.6 Å³ per formula unit, formation energy -49 kcal/mol

### MgZn2Ni4O8
Space group P1 (No. 1), 15 atoms in the conventional cell
Cell: a = 5.753 Å, b = 5.927 Å, c = 6.075 Å, α = 61.07 °, β = 62.79 °, γ = 89.95 °
Mg ×1 at 0.0902 0.3306 0.2977; neighbours 4 O at 1.87–2.02 Å
Zn ×1 at 0.1630 0.9137 0.1785; neighbours 4 O at 1.97–2.05 Å
Zn ×1 at 0.7975 0.0695 0.8545; neighbours 4 O at 1.87–2.26 Å
Ni ×1 at 0.5132 0.5059 0.4763; neighbours 6 O at 2.01–2.13 Å
Ni ×1 at 0.5133 0.0178 0.4779; neighbours 6 O at 1.89–2.26 Å
Ni ×1 at 0.0468 0.5735 0.8630; neighbours 5 O at 1.93–2.12 Å
Ni ×1 at 0.5585 0.5433 0.9184; neighbours 5 O at 1.84–2.05 Å
O ×1 at 0.7357 0.6995 0.0194; neighbours 3 Ni at 1.84–2.08 Å, 1 Zn at 1.87 Å
O ×1 at 0.2526 0.2200 0.5288; neighbours 1 Mg at 1.89 Å, 2 Ni at 1.93–2.07 Å, 1 Zn at 2.26 Å
O ×1 at 0.7102 0.2213 0.5327; neighbours 1 Mg at 1.87 Å, 2 Ni at 1.89–2.01 Å, 1 Zn at 2.02 Å
O ×1 at 0.2773 0.7236 0.9724; neighbours 3 Ni at 1.93–2.26 Å, 1 Zn at 1.97 Å, 1 Mg at 2.02 Å
O ×1 at 0.3104 0.7969 0.4457; neighbours 3 Ni at 1.89–2.06 Å, 1 Zn at 2.00 Å
O ×1 at 0.7503 0.7878 0.4689; neighbours 3 Ni at 1.93–2.13 Å, 1 Zn at 2.05 Å
O ×1 at 0.7463 0.2905 0.0027; neighbours 3 Ni at 1.85–2.17 Å, 1 Zn at 1.87 Å
O ×1 at 0.2950 0.3164 0.9422; neighbours 3 Ni at 1.93–2.13 Å, 1 Mg at 1.98 Å, 1 Zn at 2.01 Å
Volume 154.6 Å³ per formula unit, formation energy -470 kcal/mol


# Crystal structure (±3 kJ/mol per atom)

### LiPrNdO2
Space group Imm2 (No. 44), 10 atoms in the conventional cell
Cell: a = 3.441 Å, b = 3.732 Å, c = 12.537 Å
Li ×2 at 0.0000 0.0000 0.5257; neighbours 3 O at 1.87–2.03 Å
Pr ×2 at 0.5000 0.5000 0.3962; neighbours 6 O at 2.49–2.57 Å
Nd ×2 at 0.5000 0.5000 0.6745; neighbours 3 O at 2.37–2.41 Å
O ×2 at 0.0000 0.5000 0.5400; neighbours 2 Li at 1.87 Å, 2 Nd at 2.41 Å, 2 Pr at 2.49 Å
O ×2 at 0.0000 0.0000 0.3637; neighbours 1 Li at 2.03 Å, 1 Nd at 2.37 Å, 4 Pr at 2.57 Å
Volume 80.5 Å³ per formula unit, formation energy -1145 kJ/mol